Lowest-energy products of mixtures of solids, 0 K (calculated)

CsI + Dy: no products of lower energy found
AgCl + NaCl: no products of lower energy found
TlF3 + AlF3: no products of lower energy found

* * *

Polymorphs of Cs2I4O11 (±11 kJ/mol)

a) P2_1/c, 319.7 Å³ per formula unit, energy above the lowest 0.0 kJ/mol; a = 12.660 Å, b = 7.395 Å, c = 16.069 Å, β = 121.8 °
   Cs: 10 to 11 O at 3.11–4.00 Å
   I: 3 to 4 O at 1.79–2.45 Å
   O: 1 to 3 I at 1.79–2.45 Å, 0 to 3 Cs at 3.11–4.00 Å

b) P2_1, 313.7 Å³ per formula unit, energy above the lowest 5.0 kJ/mol; a = 7.236 Å, b = 13.637 Å, c = 7.252 Å, β = 118.8 °
   Cs: 9 to 12 O at 3.11–4.06 Å
   I: 3 to 4 O at 1.78–2.35 Å
   O: 1 to 3 I at 1.78–2.35 Å, 0 to 3 Cs at 3.11–4.06 Å

* * *

Reaction energies between solids at 0 K

4 CsI + HfSe2 → 2 Cs2Se + HfI4
Formation energies (kJ/mol): CsI -348; HfSe2 -445; Cs2Se -374; HfI4 -496.
ΔE = 2×(-374) + 1×(-496) − 4×(-348) − 1×(-445) = 593 ± 30 kJ/mol

Be3N2 + 3 CaSe → 3 BeSe + Ca3N2
Formation energies (kJ/mol): Be3N2 -601.0; CaSe -446.6; BeSe -203.2; Ca3N2 -406.8.
ΔE = 3×(-203.2) + 1×(-406.8) − 1×(-601.0) − 3×(-446.6) ≈ 924 ± 40 kJ/mol

3 Rb2S + Y2Se3 → 3 Rb2Se + Y2S3
Formation energies (kJ/mol): Rb2S -351; Y2Se3 -1060; Rb2Se -362; Y2S3 -1175.
ΔE = 3×(-362) + 1×(-1175) − 3×(-351) − 1×(-1060) = -148 ± 40 kJ/mol

2 ScCl3 + Y2Se3 → Sc2Se3 + 2 YCl3
Formation energies (kJ/mol): ScCl3 -951; Y2Se3 -1060; Sc2Se3 -950; YCl3 -1018.
ΔE = 1×(-950) + 2×(-1018) − 2×(-951) − 1×(-1060) = -24 ± 40 kJ/mol

2 Nd2Te3 + 3 ZrCl4 → 4 NdCl3 + 3 ZrTe2
Formation energies (kJ/mol): Nd2Te3 -831.3; ZrCl4 -988.4; NdCl3 -1037.6; ZrTe2 -297.1.
ΔE = 4×(-1037.6) + 3×(-297.1) − 2×(-831.3) − 3×(-988.4) ≈ -414 ± 70 kJ/mol

2 CdSe + ZrBr4 → 2 CdBr2 + ZrSe2
Formation energies (kJ/mol): CdSe -145; ZrBr4 -697; CdBr2 -305; ZrSe2 -440.
ΔE = 2×(-305) + 1×(-440) − 2×(-145) − 1×(-697) = -63 ± 30 kJ/mol

2 NdN + Lu2Se3 → Nd2Se3 + 2 LuN
Formation energies (kJ/mol): NdN -305; Lu2Se3 -1023; Nd2Se3 -1064; LuN -387.
ΔE = 1×(-1064) + 2×(-387) − 2×(-305) − 1×(-1023) = -205 ± 30 kJ/mol

3 SrBr2 + 2 LaCl3 → 3 SrCl2 + 2 LaBr3
Formation energies (kJ/mol): SrBr2 -710.1; LaCl3 -1075.6; SrCl2 -837.4; LaBr3 -885.0.
ΔE = 3×(-837.4) + 2×(-885.0) − 3×(-710.1) − 2×(-1075.6) ≈ -1 ± 12 kJ/mol